Reactions of solids, 0 K (calculated)

2 ScI3 + Lu2Se3 -> Sc2Se3 + 2 LuI3   -0.42 ± 0.4 eV
2 NdN + Gd2Se3 -> Nd2Se3 + 2 GdN   -0.88 ± 0.3 eV
3 ZnSe + Ga2Te3 -> 3 ZnTe + Ga2Se3   0.23 ± 0.3 eV
3 Rb2S + Y2Te3 -> 3 Rb2Te + Y2S3   -3.42 ± 0.4 eV
2 Sc2Se3 + 3 HfTe2 -> 2 Sc2Te3 + 3 HfSe2   0.48 ± 0.6 eV
Li2Se + CdI2 -> 2 LiI + CdSe   -0.66 ± 0.18 eV
ScI3 + LaBr3 -> ScBr3 + LaI3   0.02 ± 0.06 eV
4 YBr3 + 3 ZrCl4 -> 4 YCl3 + 3 ZrBr4   1.44 ± 0.2 eV
2 Al2O3 + 3 HfI4 -> 4 AlI3 + 3 HfO2   2.91 ± 0.4 eV
K2S + Ag2Se -> K2Se + Ag2S   0.04 ± 0.18 eV